## SnCl2 with chlorides of the alkali metals (computed, from a machine-learned potential, ±0.04 eV)

element  reaction                reaction energy per formula unit formed (eV)
Li       LiCl + SnCl2 ⟶ LiSnCl3  0.10
Rb       RbCl + SnCl2 ⟶ RbSnCl3  −0.10
Cs       CsCl + SnCl2 ⟶ CsSnCl3  −0.30